Crystal structures (computed, machine-learned potential, ±0.05 eV/atom)

RbFeHBP2O9
Space group P2_1/c (No. 14), 60 atoms in the conventional cell
Cell: a = 9.357 Å, b = 8.233 Å, c = 9.633 Å, β = 101.57 °
Rb ×4 at 0.3095 0.9018 0.9372; neighbours 11 O at 2.89–3.69 Å
Fe ×4 at 0.2901 0.3468 0.0688; neighbours 6 O at 1.94–2.13 Å
B ×4 at 0.1674 0.9364 0.3067; neighbours 4 O at 1.46–1.48 Å
P ×4 at 0.0780 0.2578 0.2839; neighbours 4 O at 1.51–1.55 Å
P ×4 at 0.4251 0.0618 0.2923; neighbours 4 O at 1.51–1.57 Å
H ×4 at 0.0992 0.9136 0.4963; neighbours 1 O at 0.96 Å
O ×4 at 0.9108 0.2112 0.7462; neighbours 1 B at 1.46 Å, 1 P at 1.55 Å, 1 Rb at 2.89 Å
O ×4 at 0.0929 0.0796 0.2368; neighbours 1 B at 1.46 Å, 1 P at 1.55 Å
O ×4 at 0.8695 0.7228 0.5582; neighbours 1 P at 1.51 Å, 1 Fe at 2.01 Å, 1 Rb at 3.13 Å
O ×4 at 0.1532 0.3729 0.1992; neighbours 1 P at 1.51 Å, 1 Fe at 1.98 Å, 1 Rb at 3.08 Å
O ×4 at 0.4232 0.0080 0.6928; neighbours 1 P at 1.51 Å, 1 Fe at 1.95 Å, 1 Rb at 2.91 Å
O ×4 at 0.4067 0.3344 0.9179; neighbours 1 P at 1.52 Å, 1 Fe at 1.99 Å, 2 Rb at 3.36–3.69 Å
O ×4 at 0.3916 0.3463 0.6518; neighbours 1 P at 1.53 Å, 1 Fe at 1.94 Å, 2 Rb at 2.92–3.12 Å
O ×4 at 0.3139 0.5831 0.7778; neighbours 1 B at 1.46 Å, 1 P at 1.57 Å, 2 Rb at 3.04–3.28 Å
O ×4 at 0.1855 0.5551 0.9628; neighbours 1 H at 0.96 Å, 1 B at 1.48 Å, 1 Fe at 2.13 Å, 1 Rb at 3.11 Å
Volume 181.8 Å³ per formula unit, formation energy -2.363 eV/atom

Ho2Fe14B
Space group P4_2/mnm (No. 136), 68 atoms in the conventional cell
Cell: a = 8.689 Å, c = 11.908 Å
Ho ×4 at 0.7687 0.2313 0.0000; neighbours 16 Fe at 2.99–3.17 Å, 2 B at 3.24 Å, 2 Ho at 3.75 Å
Ho ×4 at 0.3557 0.3557 0.0000; neighbours 1 B at 2.82 Å, 16 Fe at 3.02–3.34 Å, 3 Ho at 3.55–3.75 Å
Fe ×4 at 0.5000 0.5000 0.6158; neighbours 2 B at 2.07 Å, 9 Fe at 2.47–2.76 Å, 2 Ho at 3.16 Å
Fe ×8 at 0.0974 0.0974 0.6995; neighbours 9 Fe at 2.35–2.76 Å, 3 Ho at 3.17–3.20 Å
Fe ×8 at 0.3174 0.3174 0.7460; neighbours 12 Fe at 2.61–2.76 Å, 2 Ho at 2.99–3.06 Å
Fe ×16 at 0.6416 0.9629 0.3260; neighbours 10 Fe at 2.35–2.62 Å, 2 Ho at 2.99–3.20 Å
Fe ×16 at 0.5661 0.2245 0.3726; neighbours 1 B at 2.07 Å, 10 Fe at 2.43–3.04 Å, 2 Ho at 3.02 Å
Fe ×4 at 0.0000 0.5000 0.0000; neighbours 8 Fe at 2.43–2.54 Å, 4 Ho at 3.08–3.34 Å
B ×4 at 0.1258 0.1258 0.0000; neighbours 6 Fe at 2.07 Å, 3 Ho at 2.82–3.24 Å
Volume 224.8 Å³ per formula unit, formation energy -0.069 eV/atom
Same arrangement of atoms: Er2Fe14B, Y2Fe14B, Tb2Fe14B, La2Fe14C